Crystal structures (calculated, ±3 kJ/mol per atom)

### Na5Fe2C2P2O14
Space group P-1 (No. 2), 50 atoms in the conventional cell
Cell: a = 8.276 Å, b = 8.300 Å, c = 8.859 Å, α = 87.16 °, β = 88.06 °, γ = 76.80 °
Na ×2 at 0.4990 0.2354 0.0779; neighbours 6 O at 2.31–3.03 Å
Na ×2 at 0.9787 0.7674 0.0812; neighbours 6 O at 2.32–2.63 Å
Na ×2 at 0.8679 0.1300 0.2623; neighbours 7 O at 2.24–2.61 Å
Na ×2 at 0.1255 0.3991 0.2677; neighbours 7 O at 2.25–2.62 Å
Na ×2 at 0.3926 0.6238 0.2576; neighbours 7 O at 2.24–3.04 Å
Fe ×2 at 0.2438 0.0234 0.3563; neighbours 6 O at 1.92–2.14 Å
Fe ×2 at 0.7409 0.5235 0.3386; neighbours 6 O at 2.03–2.23 Å
P ×2 at 0.5232 0.2356 0.4185; neighbours 4 O at 1.50–1.56 Å
P ×2 at 0.0262 0.7350 0.4184; neighbours 4 O at 1.53–1.54 Å
C ×2 at 0.7685 0.4821 0.0517; neighbours 3 O at 1.27–1.29 Å
C ×2 at 0.2510 0.9887 0.0772; neighbours 3 O at 1.26–1.30 Å
O ×2 at 0.7636 0.0449 0.0578; neighbours 1 C at 1.26 Å, 3 Na at 2.24–2.57 Å
O ×2 at 0.2292 0.5504 0.0876; neighbours 1 C at 1.27 Å, 4 Na at 2.25–3.03 Å
O ×2 at 0.6584 0.6010 0.1075; neighbours 1 C at 1.29 Å, 1 Fe at 2.20 Å, 2 Na at 2.31–2.51 Å
O ×2 at 0.1562 0.1171 0.1377; neighbours 1 C at 1.30 Å, 1 Fe at 2.14 Å, 3 Na at 2.32–2.62 Å
O ×2 at 0.8787 0.3956 0.1416; neighbours 1 C at 1.29 Å, 1 Fe at 2.23 Å, 3 Na at 2.37–2.55 Å
O ×2 at 0.3606 0.8983 0.1657; neighbours 1 C at 1.30 Å, 1 Fe at 2.11 Å, 2 Na at 2.34–2.59 Å
O ×2 at 0.3920 0.1780 0.3274; neighbours 1 P at 1.55 Å, 1 Fe at 1.97 Å, 2 Na at 2.42–2.58 Å
O ×2 at 0.9096 0.6686 0.3205; neighbours 1 P at 1.53 Å, 1 Fe at 2.04 Å, 2 Na at 2.34–2.58 Å
O ×2 at 0.5927 0.3517 0.3065; neighbours 1 P at 1.54 Å, 1 Fe at 2.12 Å, 3 Na at 2.50–2.61 Å
O ×2 at 0.0762 0.8798 0.3270; neighbours 1 P at 1.54 Å, 1 Fe at 2.05 Å, 3 Na at 2.44–3.04 Å
O ×2 at 0.5499 0.6849 0.4381; neighbours 1 P at 1.50 Å, 1 Fe at 2.03 Å, 1 Na at 2.24 Å
O ×2 at 0.0578 0.2019 0.4306; neighbours 1 P at 1.54 Å, 1 Fe at 2.00 Å, 2 Na at 2.28–2.39 Å
O ×2 at 0.6688 0.0863 0.4588; neighbours 1 P at 1.56 Å, 1 Fe at 1.92 Å, 1 Na at 2.43 Å
O ×2 at 0.1797 0.5963 0.4520; neighbours 1 P at 1.53 Å, 1 Fe at 2.11 Å, 2 Na at 2.46–2.49 Å
Volume 295.8 Å³ per formula unit, formation energy −5189 kJ/mol

---

### Na2FeCPO7
Space group P1 (No. 1), 48 atoms in the conventional cell
Cell: a = 8.240 Å, b = 8.250 Å, c = 10.123 Å, α = 104.90 °, β = 111.96 °, γ = 102.24 °
Na ×1 at 0.4802 0.7161 0.9214; neighbours 6 O at 2.36–2.91 Å
Na ×1 at 0.9420 0.1648 0.9124; neighbours 7 O at 2.32–2.89 Å
Na ×1 at 0.0048 0.4900 0.7517; neighbours 7 O at 2.25–2.69 Å
Na ×1 at 0.2549 0.2364 0.7446; neighbours 7 O at 2.28–2.69 Å
Na ×1 at 0.7515 0.7561 0.2621; neighbours 7 O at 2.21–2.81 Å
Na ×1 at 0.2528 0.2578 0.2638; neighbours 7 O at 2.23–2.91 Å
Na ×1 at 0.5612 0.2641 0.0750; neighbours 8 O at 2.27–2.98 Å
Na ×1 at 0.0167 0.8016 0.0629; neighbours 7 O at 2.31–2.76 Å
Fe ×1 at 0.5696 0.3050 0.6567; neighbours 6 O at 1.93–2.10 Å
Fe ×1 at 0.0729 0.8070 0.6555; neighbours 6 O at 1.94–2.11 Å
Fe ×1 at 0.9203 0.2044 0.3422; neighbours 6 O at 1.91–2.11 Å
Fe ×1 at 0.4247 0.7044 0.3444; neighbours 6 O at 1.92–2.16 Å
P ×1 at 0.3070 0.5508 0.5741; neighbours 4 O at 1.53 Å
P ×1 at 0.8134 0.0571 0.5759; neighbours 4 O at 1.52–1.55 Å
P ×1 at 0.6892 0.4566 0.4277; neighbours 4 O at 1.52–1.54 Å
P ×1 at 0.1876 0.9504 0.4206; neighbours 4 O at 1.53–1.54 Å
C ×1 at 0.7247 0.4782 0.9359; neighbours 3 O at 1.25–1.30 Å
C ×1 at 0.2287 0.9744 0.9355; neighbours 3 O at 1.25–1.30 Å
C ×1 at 0.7817 0.0209 0.0683; neighbours 3 O at 1.25–1.31 Å
C ×1 at 0.2697 0.5158 0.0643; neighbours 3 O at 1.27–1.29 Å
O ×1 at 0.7513 0.9128 0.9431; neighbours 1 C at 1.25 Å, 3 Na at 2.36–2.56 Å
O ×1 at 0.1980 0.4084 0.9263; neighbours 1 C at 1.27 Å, 3 Na at 2.25–2.52 Å
O ×1 at 0.5911 0.3243 0.8732; neighbours 1 C at 1.30 Å, 1 Fe at 2.09 Å, 2 Na at 2.31–2.42 Å
O ×1 at 0.1085 0.8141 0.8747; neighbours 1 C at 1.30 Å, 1 Fe at 2.11 Å, 2 Na at 2.31–2.44 Å
O ×1 at 0.7966 0.5128 0.8477; neighbours 1 C at 1.30 Å, 1 Fe at 2.10 Å, 2 Na at 2.28–2.50 Å
O ×1 at 0.2980 0.0175 0.8476; neighbours 1 C at 1.30 Å, 1 Fe at 2.11 Å, 2 Na at 2.33–2.48 Å
O ×1 at 0.9404 0.9838 0.6805; neighbours 1 P at 1.53 Å, 1 Fe at 2.02 Å, 2 Na at 2.43–2.69 Å
O ×1 at 0.2338 0.6581 0.6729; neighbours 1 P at 1.54 Å, 1 Fe at 1.98 Å, 2 Na at 2.41–2.59 Å
O ×1 at 0.4231 0.4705 0.6797; neighbours 1 P at 1.54 Å, 1 Fe at 2.03 Å, 2 Na at 2.51–2.55 Å
O ×1 at 0.7475 0.1743 0.6740; neighbours 1 P at 1.53 Å, 1 Fe at 1.98 Å, 2 Na at 2.38–2.69 Å
O ×1 at 0.8572 0.5941 0.5732; neighbours 1 P at 1.52 Å, 1 Fe at 1.94 Å, 1 Na at 2.25 Å
O ×1 at 0.3472 0.0975 0.5666; neighbours 1 P at 1.53 Å, 1 Fe at 1.93 Å, 1 Na at 2.34 Å
O ×1 at 0.9386 0.1828 0.5343; neighbours 1 P at 1.55 Å, 1 Fe at 1.95 Å, 2 Na at 2.53–2.69 Å
O ×1 at 0.4218 0.6689 0.5238; neighbours 1 P at 1.53 Å, 1 Fe at 1.92 Å
O ×1 at 0.0652 0.8334 0.4687; neighbours 1 P at 1.54 Å, 1 Fe at 1.94 Å, 1 Na at 2.46 Å
O ×1 at 0.5619 0.3419 0.4730; neighbours 1 P at 1.54 Å, 1 Fe at 1.94 Å, 1 Na at 2.43 Å
O ×1 at 0.6552 0.9110 0.4302; neighbours 1 P at 1.52 Å, 1 Fe at 1.98 Å, 1 Na at 2.34 Å
O ×1 at 0.1477 0.4012 0.4293; neighbours 1 P at 1.53 Å, 1 Fe at 1.91 Å, 1 Na at 2.33 Å
O ×1 at 0.2555 0.8387 0.3215; neighbours 1 P at 1.53 Å, 1 Fe at 1.94 Å, 1 Na at 2.51 Å
O ×1 at 0.5803 0.5436 0.3271; neighbours 1 P at 1.52 Å, 1 Fe at 2.05 Å, 3 Na at 2.39–2.91 Å
O ×1 at 0.7499 0.3353 0.3276; neighbours 1 P at 1.53 Å, 1 Fe at 1.93 Å, 1 Na at 2.27 Å
O ×1 at 0.0663 0.0291 0.3173; neighbours 1 P at 1.54 Å, 1 Fe at 2.09 Å, 3 Na at 2.48–2.81 Å
O ×1 at 0.7052 0.9812 0.1532; neighbours 1 C at 1.31 Å, 1 Fe at 2.11 Å, 3 Na at 2.42–2.98 Å
O ×1 at 0.2157 0.4798 0.1613; neighbours 1 C at 1.29 Å, 1 Fe at 2.08 Å, 2 Na at 2.35–2.84 Å
O ×1 at 0.8973 0.1850 0.1281; neighbours 1 C at 1.31 Å, 1 Fe at 2.06 Å, 3 Na at 2.32–2.87 Å
O ×1 at 0.3997 0.6681 0.1172; neighbours 1 C at 1.29 Å, 1 Fe at 2.16 Å, 2 Na at 2.41–2.54 Å
O ×1 at 0.7750 0.5854 0.0677; neighbours 1 C at 1.25 Å, 4 Na at 2.21–2.91 Å
O ×1 at 0.2704 0.0821 0.0654; neighbours 1 C at 1.25 Å, 4 Na at 2.23–2.89 Å
Volume 144.8 Å³ per formula unit, formation energy −2455 kJ/mol

---

### Na4Fe2C4SO16
Space group P1 (No. 1), 54 atoms in the conventional cell
Cell: a = 9.637 Å, b = 9.641 Å, c = 9.642 Å, α = 119.81 °, β = 90.64 °, γ = 118.91 °
Na ×1 at 0.6674 0.7419 0.3335; neighbours 6 O at 2.40–2.45 Å
Na ×1 at 0.3409 0.2472 0.0870; neighbours 6 O at 2.30–2.47 Å
Na ×1 at 0.9301 0.3621 0.7761; neighbours 6 O at 2.26–2.86 Å
Na ×1 at 0.0631 0.6360 0.2120; neighbours 6 O at 2.31–2.87 Å
Na ×1 at 0.8992 0.1291 0.0630; neighbours 8 O at 2.24–3.00 Å
Na ×1 at 0.0789 0.1375 0.4398; neighbours 7 O at 2.28–3.02 Å
Na ×1 at 0.4626 0.3776 0.8043; neighbours 6 O at 2.20–2.97 Å
Na ×1 at 0.0252 0.8183 0.8628; neighbours 6 O at 2.27–2.79 Å
Fe ×1 at 0.9966 0.4805 0.4831; neighbours 6 O at 1.99–2.05 Å
Fe ×1 at 0.4896 0.9826 0.9931; neighbours 6 O at 1.95–2.04 Å
Fe ×1 at 0.4877 0.9846 0.4928; neighbours 6 O at 1.99 Å
Fe ×1 at 0.5026 0.4954 0.5001; neighbours 6 O at 1.95–2.03 Å
C ×1 at 0.7105 0.0597 0.2871; neighbours 3 O at 1.27–1.29 Å
C ×1 at 0.7078 0.4116 0.2745; neighbours 3 O at 1.28 Å
C ×1 at 0.7081 0.4056 0.6261; neighbours 3 O at 1.27 Å
C ×1 at 0.3500 0.0628 0.2794; neighbours 3 O at 1.27–1.29 Å
C ×1 at 0.2823 0.5579 0.3482; neighbours 3 O at 1.27 Å
C ×1 at 0.6330 0.9125 0.7101; neighbours 3 O at 1.28 Å
C ×1 at 0.2767 0.9153 0.7046; neighbours 3 O at 1.27–1.30 Å
C ×1 at 0.2839 0.5633 0.7091; neighbours 3 O at 1.26–1.29 Å
S ×1 at 0.8658 0.7419 0.0992; neighbours 4 O at 1.46–1.49 Å
S ×1 at 0.1186 0.2534 0.8849; neighbours 4 O at 1.47 Å
O ×1 at 0.9286 0.6282 0.9898; neighbours 1 S at 1.48 Å, 3 Na at 2.37–2.52 Å
O ×1 at 0.9310 0.9133 0.0955; neighbours 1 S at 1.48 Å, 3 Na at 2.35–2.74 Å
O ×1 at 0.9315 0.8083 0.2759; neighbours 1 S at 1.49 Å, 3 Na at 2.28–2.45 Å
O ×1 at 0.6822 0.6255 0.0464; neighbours 1 S at 1.46 Å, 2 Na at 2.26–2.45 Å
O ×1 at 0.6750 0.0399 0.1483; neighbours 1 C at 1.27 Å, 1 Fe at 1.97 Å, 1 Na at 2.24 Å
O ×1 at 0.8524 0.4365 0.2960; neighbours 1 C at 1.29 Å, 1 Fe at 1.99 Å, 2 Na at 2.51–2.95 Å
O ×1 at 0.8614 0.1947 0.3943; neighbours 1 C at 1.29 Å, 1 Fe at 2.05 Å, 2 Na at 2.50–3.00 Å
O ×1 at 0.5886 0.2695 0.1342; neighbours 1 C at 1.28 Å, 1 Fe at 2.02 Å, 1 Na at 2.31 Å
O ×1 at 0.6839 0.5326 0.3918; neighbours 1 C at 1.28 Å, 1 Fe at 2.02 Å, 1 Na at 2.42 Å
O ×1 at 0.6015 0.9449 0.3181; neighbours 1 C at 1.28 Å, 1 Fe at 2.00 Å, 1 Na at 2.40 Å
O ×1 at 0.8506 0.5154 0.6231; neighbours 1 C at 1.28 Å, 1 Fe at 1.99 Å, 2 Na at 2.27–2.86 Å
O ×1 at 0.3451 0.9455 0.1341; neighbours 1 C at 1.27 Å, 1 Fe at 1.99 Å
O ×1 at 0.6321 0.9406 0.5931; neighbours 1 C at 1.29 Å, 1 Fe at 2.00 Å, 1 Na at 2.43 Å
O ×1 at 0.4022 0.5333 0.3468; neighbours 1 C at 1.29 Å, 1 Fe at 2.02 Å, 2 Na at 2.40–2.43 Å
O ×1 at 0.6788 0.2643 0.6307; neighbours 1 C at 1.27 Å, 1 Fe at 2.00 Å, 2 Na at 2.26–2.97 Å
O ×1 at 0.3503 0.2090 0.3095; neighbours 1 C at 1.29 Å, 1 Fe at 2.03 Å, 2 Na at 2.36–2.84 Å
O ×1 at 0.3048 0.7025 0.3545; neighbours 1 C at 1.27 Å, 1 Fe at 2.00 Å, 1 Na at 2.31 Å
O ×1 at 0.6370 0.7705 0.6819; neighbours 1 C at 1.28 Å, 1 Fe at 1.95 Å
O ×1 at 0.3463 0.0321 0.3950; neighbours 1 C at 1.28 Å, 1 Fe at 1.99 Å, 1 Na at 2.87 Å
O ×1 at 0.5966 0.4419 0.6330; neighbours 1 C at 1.27 Å, 1 Fe at 1.95 Å, 1 Na at 2.25 Å
O ×1 at 0.1385 0.4330 0.3388; neighbours 1 C at 1.29 Å, 1 Fe at 2.01 Å, 1 Na at 2.56 Å
O ×1 at 0.6368 0.0302 0.8557; neighbours 1 C at 1.28 Å, 1 Fe at 2.00 Å, 1 Na at 2.64 Å
O ×1 at 0.3879 0.0354 0.6792; neighbours 1 C at 1.28 Å, 1 Fe at 2.00 Å, 1 Na at 2.57 Å
O ×1 at 0.3139 0.4454 0.5954; neighbours 1 C at 1.29 Å, 1 Fe at 2.00 Å, 2 Na at 2.28–2.95 Å
O ×1 at 0.3972 0.7068 0.8503; neighbours 1 C at 1.26 Å, 1 Fe at 1.95 Å
O ×1 at 0.1391 0.7641 0.5867; neighbours 1 C at 1.27 Å, 1 Fe at 2.00 Å, 1 Na at 2.79 Å
O ×1 at 0.3020 0.9523 0.8548; neighbours 1 C at 1.30 Å, 1 Fe at 2.04 Å, 2 Na at 2.36–2.42 Å
O ×1 at 0.1358 0.5274 0.6774; neighbours 1 C at 1.29 Å, 1 Fe at 2.01 Å, 2 Na at 2.42–3.02 Å
O ×1 at 0.0701 0.1941 0.7099; neighbours 1 S at 1.47 Å, 2 Na at 2.39–2.44 Å
O ×1 at 0.3021 0.3839 0.9650; neighbours 1 S at 1.47 Å, 2 Na at 2.20–2.30 Å
O ×1 at 0.0617 0.0853 0.8927; neighbours 1 S at 1.48 Å, 3 Na at 2.28–2.47 Å
O ×1 at 0.0380 0.3506 0.9811; neighbours 1 S at 1.48 Å, 3 Na at 2.30–2.43 Å
Volume 321.0 Å³ per formula unit, formation energy −4604 kJ/mol